# Relaxed crystal structures (calculated, ±1.2 kcal/mol per atom)

Zr2TcIr
Space group Fm-3m (No. 225), 16 atoms in the conventional cell
Cell: a = 6.525 Å
Zr ×8 at 0.2500 0.2500 0.7500; neighbours 4 Ir at 2.83 Å, 4 Tc at 2.83 Å, 6 Zr at 3.26 Å
Tc ×4 at 0.0000 0.0000 0.0000; neighbours 8 Zr at 2.83 Å, 6 Ir at 3.26 Å
Ir ×4 at 0.0000 0.0000 0.5000; neighbours 8 Zr at 2.83 Å, 6 Tc at 3.26 Å
Volume 69.4 Å³ per formula unit, formation energy -69 kcal/mol

Cu3Sn
Space group Fm-3m (No. 225), 16 atoms in the conventional cell
Cell: a = 6.077 Å
Cu ×4 at 0.0000 0.0000 0.0000; neighbours 8 Cu at 2.63 Å, 6 Sn at 3.04 Å
Cu ×8 at 0.2500 0.2500 0.2500; neighbours 10 Cu at 2.63–3.04 Å, 4 Sn at 2.63 Å
Sn ×4 at 0.0000 0.0000 0.5000; neighbours 14 Cu at 2.63–3.04 Å
Volume 56.1 Å³ per formula unit, formation energy -3 kcal/mol

LaYbAl4
Space group F-43m (No. 216), 24 atoms in the conventional cell
Cell: a = 8.003 Å
La ×4 at 0.2500 0.7500 0.2500; neighbours 12 Al at 3.32 Å, 4 Yb at 3.47 Å
Yb ×4 at 0.5000 0.0000 0.5000; neighbours 12 Al at 3.32 Å, 4 La at 3.47 Å
Al ×16 at 0.8749 0.8749 0.3749; neighbours 6 Al at 2.83 Å, 3 Yb at 3.32 Å, 3 La at 3.32 Å
Volume 128.2 Å³ per formula unit, formation energy -64 kcal/mol

SnSiO3
Space group P2/c (No. 13), 60 atoms in the conventional cell
Cell: a = 11.352 Å, b = 6.917 Å, c = 12.926 Å, β = 121.08 °
Si ×4 at 0.3561 0.5937 0.3981; neighbours 4 O at 1.59–1.65 Å
Si ×4 at 0.0404 0.8714 0.1568; neighbours 4 O at 1.62–1.64 Å
Si ×4 at 0.7536 0.8218 0.9541; neighbours 4 O at 1.62–1.64 Å
Sn ×4 at 0.0736 0.3732 0.1670; neighbours 4 O at 2.05–2.41 Å
Sn ×4 at 0.6283 0.9569 0.6751; neighbours 3 O at 2.12–2.22 Å
Sn ×4 at 0.7177 0.3209 0.8948; neighbours 4 O at 2.11–2.54 Å
O ×4 at 0.2468 0.4259 0.3314; neighbours 1 Si at 1.59 Å, 1 Sn at 2.05 Å
O ×4 at 0.3112 0.7509 0.4661; neighbours 2 Si at 1.62–1.64 Å
O ×4 at 0.1040 0.6984 0.1168; neighbours 1 Si at 1.62 Å, 2 Sn at 2.11–2.41 Å
O ×4 at 0.1461 0.0502 0.2176; neighbours 1 Si at 1.62 Å, 2 Sn at 2.20–2.35 Å
O ×4 at 0.8947 0.9433 0.0408; neighbours 2 Si at 1.64 Å
O ×2 at 0.0000 0.7762 0.2500; neighbours 2 Si at 1.63 Å
O ×4 at 0.7859 0.6349 0.8969; neighbours 1 Si at 1.62 Å, 2 Sn at 2.14–2.30 Å
O ×2 at 0.5000 0.5000 0.5000; neighbours 2 Si at 1.61 Å
O ×4 at 0.6222 0.2739 0.6966; neighbours 1 Si at 1.65 Å, 2 Sn at 2.22 Å
O ×4 at 0.6494 0.9673 0.8482; neighbours 1 Si at 1.62 Å, 2 Sn at 2.12–2.54 Å
Volume 72.4 Å³ per formula unit, formation energy -284 kcal/mol

Sc2PdAg
Space group Fm-3m (No. 225), 16 atoms in the conventional cell
Cell: a = 6.670 Å
Sc ×8 at 0.7500 0.7500 0.2500; neighbours 4 Ag at 2.89 Å, 4 Pd at 2.89 Å, 6 Sc at 3.34 Å
Ag ×4 at 0.0000 0.0000 0.5000; neighbours 8 Sc at 2.89 Å, 6 Pd at 3.34 Å
Pd ×4 at 0.0000 0.5000 0.5000; neighbours 8 Sc at 2.89 Å, 6 Ag at 3.34 Å
Volume 74.2 Å³ per formula unit, formation energy -52 kcal/mol

K2ReI6
Space group P2_1/c (No. 14), 18 atoms in the conventional cell
Cell: a = 7.730 Å, b = 7.942 Å, c = 13.454 Å, β = 124.74 °
K ×4 at 0.7732 0.5678 0.2508; neighbours 9 I at 3.48–4.27 Å
Re ×2 at 0.5000 0.0000 0.0000; neighbours 6 I at 2.72 Å
I ×4 at 0.8224 0.8044 0.0367; neighbours 1 Re at 2.73 Å, 3 K at 3.48–3.78 Å
I ×4 at 0.3284 0.4998 0.2583; neighbours 1 Re at 2.72 Å, 3 K at 3.51–4.27 Å
I ×4 at 0.7239 0.2158 0.5301; neighbours 1 Re at 2.73 Å, 3 K at 3.57–3.73 Å
Volume 339.3 Å³ per formula unit, formation energy -159 kcal/mol

Li2NiO2F
Space group P1 (No. 1), 24 atoms in the conventional cell
Cell: a = 4.933 Å, b = 4.940 Å, c = 9.430 Å, α = 85.82 °, β = 80.60 °, γ = 60.64 °
Li ×1 at 0.3460 0.8193 0.7535; neighbours 4 O at 1.99–2.17 Å, 2 F at 2.00 Å
Li ×1 at 0.5067 0.4953 0.2485; neighbours 4 O at 1.99–2.16 Å, 2 F at 2.07–2.11 Å
Li ×1 at 0.9088 0.1831 0.9992; neighbours 2 O at 1.94 Å, 4 F at 2.03–2.09 Å
Li ×1 at 0.8274 0.8320 0.2461; neighbours 4 O at 1.99–2.20 Å, 2 F at 2.00 Å
Li ×1 at 0.0041 0.4915 0.7521; neighbours 4 O at 1.99–2.22 Å, 2 F at 2.03–2.13 Å
Li ×1 at 0.1454 0.1802 0.2469; neighbours 2 F at 1.99–2.02 Å, 4 O at 2.07–2.13 Å
Li ×1 at 0.2495 0.4994 0.0003; neighbours 4 F at 2.02–2.04 Å, 2 O at 2.04 Å
Li ×1 at 0.6711 0.1768 0.7528; neighbours 2 F at 2.02 Å, 4 O at 2.02–2.14 Å
Ni ×1 at 0.7481 0.5007 0.5002; neighbours 6 O at 2.02–2.06 Å
Ni ×1 at 0.5968 0.8059 0.0001; neighbours 2 O at 1.81 Å, 4 F at 1.97–2.06 Å
Ni ×1 at 0.0840 0.8385 0.5000; neighbours 6 O at 1.88–2.06 Å
Ni ×1 at 0.4173 0.1704 0.5001; neighbours 6 O at 1.87–1.90 Å
O ×1 at 0.4285 0.8585 0.3899; neighbours 3 Ni at 1.88–2.06 Å, 3 Li at 2.10–2.16 Å
O ×1 at 0.6326 0.5129 0.8823; neighbours 1 Ni at 1.81 Å, 5 Li at 1.94–2.06 Å
O ×1 at 0.0716 0.1515 0.6126; neighbours 3 Ni at 1.90–2.06 Å, 3 Li at 2.07–2.14 Å
O ×1 at 0.7142 0.8601 0.6078; neighbours 3 Ni at 1.89–2.03 Å, 3 Li at 2.06–2.22 Å
O ×1 at 0.8530 0.5178 0.1169; neighbours 1 Ni at 1.82 Å, 5 Li at 1.94–2.07 Å
O ×1 at 0.1408 0.4956 0.3897; neighbours 3 Ni at 1.90–2.03 Å, 3 Li at 2.06–2.20 Å
O ×1 at 0.3797 0.4772 0.6188; neighbours 3 Ni at 1.87–2.06 Å, 3 Li at 2.02–2.11 Å
O ×1 at 0.7614 0.1681 0.3818; neighbours 3 Ni at 1.87–2.05 Å, 3 Li at 2.00–2.13 Å
F ×1 at 0.1982 0.8395 0.1260; neighbours 5 Li at 1.99–2.07 Å, 1 Ni at 2.06 Å
F ×1 at 0.3186 0.1409 0.8808; neighbours 1 Ni at 1.97 Å, 5 Li at 2.00–2.13 Å
F ×1 at 0.9630 0.8370 0.8738; neighbours 5 Li at 2.00–2.04 Å, 1 Ni at 2.06 Å
F ×1 at 0.5333 0.1478 0.1199; neighbours 1 Ni at 1.97 Å, 5 Li at 2.01–2.11 Å
Volume 49.4 Å³ per formula unit, formation energy -280 kcal/mol

Al3H36C12N3F4
Space group P1 (No. 1), 58 atoms in the conventional cell
Cell: a = 6.636 Å, b = 8.006 Å, c = 11.959 Å, α = 73.82 °, β = 83.51 °, γ = 87.62 °
Al ×1 at 0.0007 0.9595 0.9389; neighbours 1 F at 1.75 Å
Al ×1 at 0.0660 0.8248 0.7454; neighbours 1 F at 1.76 Å
Al ×1 at 0.9450 0.3338 0.3132; neighbours 2 F at 1.73 Å
H ×1 at 0.2527 0.4193 0.9145; neighbours 1 C at 1.09 Å
H ×1 at 0.5686 0.1937 0.4850; neighbours 1 C at 1.09 Å
H ×1 at 0.4101 0.0351 0.5907; neighbours 1 C at 1.09 Å
H ×1 at 0.2010 0.6683 0.4168; neighbours 1 C at 1.09 Å
H ×1 at 0.3406 0.6956 0.9324; neighbours 1 C at 1.08 Å
H ×1 at 0.2187 0.7280 0.2609; neighbours 1 C at 1.09 Å
H ×1 at 0.2464 0.2562 0.6731; neighbours 1 C at 1.09 Å
H ×1 at 0.2078 0.3435 0.0701; neighbours 1 C at 1.09 Å
H ×1 at 0.3945 0.4092 0.5582; neighbours 1 C at 1.09 Å
H ×1 at 0.2228 0.9683 0.4121; neighbours 1 C at 1.09 Å
H ×1 at 0.2400 0.0272 0.2562; neighbours 1 C at 1.09 Å
H ×1 at 0.2993 0.6173 0.0878; neighbours 1 C at 1.09 Å
H ×1 at 0.3755 0.2248 0.9927; neighbours 1 C at 1.09 Å
H ×1 at 0.5380 0.7128 0.0182; neighbours 1 C at 1.09 Å
H ×1 at 0.6807 0.0112 0.5828; neighbours 1 C at 1.09 Å
H ×1 at 0.3977 0.4122 0.7064; neighbours 1 C at 1.09 Å
H ×1 at 0.3927 0.5719 0.3359; neighbours 1 C at 1.09 Å
H ×1 at 0.4316 0.0949 0.3277; neighbours 1 C at 1.09 Å
H ×1 at 0.5715 0.5473 0.8241; neighbours 1 C at 1.09 Å
H ×1 at 0.3959 0.0173 0.7946; neighbours 1 C at 1.09 Å
H ×1 at 0.7642 0.3860 0.5486; neighbours 1 C at 1.09 Å
H ×1 at 0.4623 0.7633 0.5136; neighbours 1 C at 1.09 Å
H ×1 at 0.4964 0.9020 0.1470; neighbours 1 C at 1.09 Å
H ×1 at 0.4730 0.3605 0.1881; neighbours 1 C at 1.09 Å
H ×1 at 0.7635 0.5683 0.9111; neighbours 1 C at 1.09 Å
H ×1 at 0.7091 0.3570 0.9011; neighbours 1 C at 1.09 Å
H ×1 at 0.6666 0.9854 0.7817; neighbours 1 C at 1.09 Å
H ×1 at 0.5567 0.1516 0.8421; neighbours 1 C at 1.08 Å
H ×1 at 0.8774 0.2026 0.6455; neighbours 1 C at 1.09 Å
H ×1 at 0.7576 0.3708 0.7011; neighbours 1 C at 1.09 Å
H ×1 at 0.6702 0.8874 0.4246; neighbours 1 C at 1.09 Å
H ×1 at 0.6682 0.7419 0.2215; neighbours 1 C at 1.09 Å
H ×1 at 0.6912 0.9636 0.2200; neighbours 1 C at 1.09 Å
H ×1 at 0.6485 0.6633 0.4312; neighbours 1 C at 1.09 Å
H ×1 at 0.6484 0.2498 0.1065; neighbours 1 C at 1.09 Å
H ×1 at 0.7085 0.4583 0.1189; neighbours 1 C at 1.09 Å
C ×1 at 0.3194 0.3536 0.9945; neighbours 3 H at 1.09 Å, 1 N at 1.49 Å
C ×1 at 0.4109 0.6355 0.0117; neighbours 3 H at 1.08 Å, 1 N at 1.49 Å
C ×1 at 0.5539 0.1033 0.5721; neighbours 3 H at 1.09 Å, 1 N at 1.49 Å
C ×1 at 0.3865 0.3301 0.6487; neighbours 3 H at 1.09 Å, 1 N at 1.49 Å
C ×1 at 0.3259 0.9928 0.3318; neighbours 3 H at 1.09 Å, 1 N at 1.49 Å
C ×1 at 0.3039 0.6888 0.3367; neighbours 3 H at 1.09 Å, 1 N at 1.49 Å
C ×1 at 0.6447 0.4842 0.9022; neighbours 3 H at 1.09 Å, 1 N at 1.49 Å
C ×1 at 0.5430 0.0799 0.7787; neighbours 3 H at 1.08 Å, 1 N at 1.49 Å
C ×1 at 0.7545 0.2987 0.6367; neighbours 3 H at 1.09 Å, 1 N at 1.49 Å
C ×1 at 0.5656 0.7823 0.4337; neighbours 3 H at 1.09 Å, 1 N at 1.49 Å
C ×1 at 0.5862 0.8625 0.2209; neighbours 3 H at 1.09 Å, 1 N at 1.49 Å
C ×1 at 0.5868 0.3751 0.1131; neighbours 3 H at 1.09 Å, 1 N at 1.48 Å
N ×1 at 0.5593 0.2040 0.6593; neighbours 4 C at 1.49 Å
N ×1 at 0.4901 0.4611 0.0054; neighbours 4 C at 1.48 Å
N ×1 at 0.4451 0.8313 0.3312; neighbours 4 C at 1.49 Å
F ×1 at 0.2999 0.7147 0.7391; neighbours 1 Al at 1.76 Å
F ×1 at 0.2142 0.9506 0.0138; neighbours 1 Al at 1.75 Å
F ×1 at 0.8172 0.1510 0.3114; neighbours 1 Al at 1.73 Å
F ×1 at 0.7333 0.4496 0.3518; neighbours 1 Al at 1.74 Å
Volume 606.2 Å³ per formula unit, formation energy -416 kcal/mol

LuTa3O9
Space group P2_1/m (No. 11), 26 atoms in the conventional cell
Cell: a = 5.174 Å, b = 7.378 Å, c = 8.183 Å, β = 92.54 °
Lu ×2 at 0.5329 0.2500 0.9346; neighbours 8 O at 2.26–2.48 Å
Ta ×2 at 0.5000 0.0000 0.5000; neighbours 6 O at 1.94–2.02 Å
Ta ×4 at 0.9710 0.0079 0.1969; neighbours 6 O at 1.83–2.18 Å
O ×2 at 0.6068 0.2500 0.4767; neighbours 2 Ta at 1.94 Å
O ×4 at 0.6427 0.9323 0.2825; neighbours 2 Ta at 1.95–2.02 Å, 1 Lu at 2.38 Å
O ×4 at 0.7555 0.9542 0.9670; neighbours 2 Ta at 2.01–2.18 Å, 2 Lu at 2.29–2.48 Å
O ×2 at 0.8255 0.2500 0.1509; neighbours 2 Ta at 1.97 Å, 1 Lu at 2.28 Å
O ×4 at 0.8309 0.9397 0.6178; neighbours 2 Ta at 1.83–1.98 Å
O ×2 at 0.9155 0.2500 0.8124; neighbours 2 Ta at 1.99 Å, 1 Lu at 2.26 Å
Volume 156.0 Å³ per formula unit, formation energy −987 kcal/mol

CuFeC6N8
Space group Fm-3m (No. 225), 64 atoms in the conventional cell
Cell: a = 10.149 Å
Fe ×4 at 0.0000 0.5000 0.0000; neighbours 6 C at 1.93 Å
Cu ×4 at 0.0000 0.0000 0.0000; neighbours 6 N at 1.99 Å
C ×24 at 0.0000 0.0000 0.6897; neighbours 1 N at 1.16 Å, 1 Fe at 1.93 Å
N ×24 at 0.0000 0.0000 0.8038; neighbours 1 C at 1.16 Å, 1 Cu at 1.99 Å
N ×8 at 0.2500 0.7500 0.2500
Volume 261.4 Å³ per formula unit, formation energy 420 kcal/mol